# Polymorphs of NaSn3 (computed, ±0.6 kcal/mol)

1) I4/mmm, 102.3 Å³ per formula unit, relative energy 0.5 kcal/mol
   Na: 12 Sn at 3.25–3.34 Å
   Sn: 8 Sn at 3.25–3.34 Å, 4 Na at 3.34 Å
   Sn: 4 Na at 3.25 Å, 8 Sn at 3.34 Å
2) P6_3/mmc, 103.6 Å³ per formula unit, relative energy 0.0 kcal/mol
   Na: 12 Sn at 3.31–3.39 Å
   Sn: 8 Sn at 3.15–3.46 Å, 4 Na at 3.31–3.39 Å

# Polymorphs of NaSnCPO7 (±7 kJ/mol)

A) P-1, 141.1 Å³ per formula unit, energy above the lowest 0.0 kJ/mol
   Na: 5 O at 2.36–2.68 Å
   Sn: 6 O at 1.99–2.09 Å
   P: 4 O at 1.52 Å
   C: 3 O at 1.23–1.34 Å
   O: 0 to 1 C at 1.23–1.34 Å, 0 to 2 Na at 2.36–2.68 Å, 0 to 1 Sn at 1.99–2.09 Å, 0 to 1 P at 1.52 Å
B) P2_1/m, 145.0 Å³ per formula unit, energy above the lowest 2.2 kJ/mol
   Na: 5 O at 2.33–2.71 Å
   Sn: 6 O at 1.99–2.09 Å
   P: 4 O at 1.52–1.54 Å
   C: 3 O at 1.23–1.34 Å
   O: 0 to 1 C at 1.23–1.34 Å, 0 to 2 Na at 2.33–2.71 Å, 0 to 1 Sn at 1.99–2.09 Å, 0 to 1 P at 1.52–1.54 Å